## Crystal structures (computed, ±5 kJ/mol per atom)

MgZnBi2TiO6
Space group P1 (No. 1), 11 atoms in the conventional cell
Cell: a = 5.345 Å, b = 6.057 Å, c = 6.597 Å, α = 98.01 °, β = 111.25 °, γ = 96.94 °
Mg ×1 at 0.8403 0.8750 0.2462
Ti ×1 at 0.5248 0.0914 0.4735
Zn ×1 at 0.1295 0.5455 0.4192
Bi ×1 at 0.4517 0.3178 0.9988
Bi ×1 at 0.8090 0.6198 0.6869
O ×1 at 0.4318 0.4030 0.4104
O ×1 at 0.8022 0.5516 0.1582
O ×1 at 0.7923 0.9125 0.5286
O ×1 at 0.5952 0.0841 0.1868
O ×1 at 0.6277 0.2155 0.7708
O ×1 at 0.2284 0.8838 0.3879
Volume 193.7 Å³ per formula unit, formation energy −1993 kJ/mol

Mg3Nb
Space group Pmm2 (No. 25), 4 atoms in the conventional cell
Cell: a = 2.886 Å, b = 5.029 Å, c = 5.590 Å
Mg ×1 at 0.5000 0.5000 0.6503
Mg ×1 at 0.5000 0.0000 0.3307
Mg ×1 at 0.0000 0.0000 0.8663
Nb ×1 at 0.0000 0.5000 0.1527
Volume 81.1 Å³ per formula unit, formation energy 109 kJ/mol

Ca5CuPb3
Space group P6_3/mcm (No. 193), 18 atoms in the conventional cell
Cell: a = 9.414 Å, c = 6.774 Å
Ca ×6 at 0.7426 0.0000 0.7500
Ca ×4 at 0.6667 0.3333 0.0000
Cu ×2 at 0.0000 0.0000 0.0000
Pb ×6 at 0.0000 0.3991 0.7500
Volume 259.9 Å³ per formula unit, formation energy −445 kJ/mol

NaBa2Sn
Space group Fm-3m (No. 225), 16 atoms in the conventional cell
Cell: a = 8.503 Å
Ba ×8 at 0.2500 0.7500 0.7500
Na ×4 at 0.5000 0.5000 0.0000
Sn ×4 at 0.0000 0.5000 0.0000
Volume 153.7 Å³ per formula unit, formation energy −189 kJ/mol

VCo2Ga
Space group Fm-3m (No. 225), 16 atoms in the conventional cell
Cell: a = 5.753 Å
V ×4 at 0.0000 0.5000 0.0000
Ga ×4 at 0.0000 0.5000 0.5000
Co ×8 at 0.7500 0.2500 0.2500
Volume 47.6 Å³ per formula unit, formation energy −129 kJ/mol

MnCrTiP3O12
Space group R3c (No. 161), 108 atoms in the conventional cell
Cell: a = 8.488 Å, c = 20.810 Å
Ti ×6 at 0.0000 0.0000 0.1451
Mn ×6 at 0.6667 0.3333 0.3316
Cr ×6 at 0.3333 0.6667 0.0242
P ×18 at 0.6669 0.6256 0.0842
O ×18 at 0.0005 0.8064 0.3105
O ×18 at 0.8390 0.8147 0.0779
O ×18 at 0.5002 0.6502 0.0873
O ×18 at 0.1890 0.1889 0.1898
Volume 216.4 Å³ per formula unit, formation energy −4593 kJ/mol

---

## Crystal structures (±0.7 kcal/mol per atom)

### MgY2TiO6
Space group P2_1/c (No. 14), 20 atoms in the conventional cell
Cell: a = 5.269 Å, b = 5.574 Å, c = 9.208 Å, β = 124.57 °
Y ×4 at 0.2309 0.0676 0.7483; neighbours 9 O at 2.22–3.19 Å
Mg ×2 at 0.0000 0.5000 0.5000; neighbours 6 O at 2.05–2.07 Å
Ti ×2 at 0.5000 0.5000 0.0000; neighbours 6 O at 1.94–1.97 Å
O ×4 at 0.3680 0.4582 0.7565; neighbours 1 Ti at 1.95 Å, 1 Mg at 2.05 Å, 3 Y at 2.22–3.19 Å
O ×4 at 0.2547 0.7958 0.9396; neighbours 1 Ti at 1.97 Å, 1 Mg at 2.06 Å, 3 Y at 2.27–2.71 Å
O ×4 at 0.1457 0.3118 0.9454; neighbours 1 Ti at 1.94 Å, 1 Mg at 2.07 Å, 3 Y at 2.27–2.65 Å
Volume 111.3 Å³ per formula unit, formation energy -846 kcal/mol

### Li4NbWTe2O12
Space group P1 (No. 1), 20 atoms in the conventional cell
Cell: a = 5.125 Å, b = 5.619 Å, c = 7.759 Å, α = 97.69 °, β = 90.13 °, γ = 90.50 °
Li ×1 at 0.0063 0.4245 0.2976; neighbours 5 O at 1.97–2.40 Å
Li ×1 at 0.4990 0.9074 0.7905; neighbours 6 O at 1.99–2.32 Å
Li ×1 at 0.0064 0.4174 0.7897; neighbours 6 O at 1.95–2.38 Å
Li ×1 at 0.4879 0.9312 0.2940; neighbours 5 O at 1.96–2.40 Å
Nb ×1 at 0.5034 0.4948 0.5167; neighbours 6 O at 1.79–2.16 Å
Te ×1 at 0.0137 0.9935 0.5159; neighbours 5 O at 1.89–2.12 Å
Te ×1 at 0.5023 0.4590 0.0244; neighbours 3 O at 1.89–1.92 Å
W ×1 at 0.9969 0.9863 0.0076; neighbours 6 O at 1.77–2.22 Å
O ×1 at 0.2995 0.1982 0.4267; neighbours 2 Li at 1.96–2.29 Å, 1 Nb at 2.00 Å, 1 Te at 2.03 Å
O ×1 at 0.1417 0.0451 0.7468; neighbours 1 Te at 1.89 Å, 2 Li at 2.04–2.19 Å, 1 W at 2.22 Å
O ×1 at 0.3126 0.8908 0.0608; neighbours 1 W at 1.77 Å, 2 Li at 2.00–2.32 Å
O ×1 at 0.2031 0.7066 0.4176; neighbours 1 Te at 1.96 Å, 2 Li at 1.99–2.22 Å, 1 Nb at 2.16 Å
O ×1 at 0.8572 0.7202 0.8949; neighbours 1 W at 1.77 Å, 2 Li at 1.95–2.32 Å
O ×1 at 0.3479 0.5360 0.7254; neighbours 1 Nb at 1.79 Å, 2 Li at 1.96–2.21 Å
O ×1 at 0.6328 0.4756 0.2533; neighbours 1 Te at 1.89 Å, 1 Li at 1.97 Å, 1 Nb at 2.14 Å
O ×1 at 0.1569 0.3354 0.0560; neighbours 1 Te at 1.92 Å, 2 Li at 2.03–2.31 Å, 1 W at 2.11 Å
O ×1 at 0.8153 0.3260 0.5609; neighbours 1 Nb at 1.92 Å, 2 Li at 2.03–2.40 Å, 1 Te at 2.12 Å
O ×1 at 0.6910 0.1851 0.9211; neighbours 1 Te at 1.91 Å, 2 Li at 1.99–2.38 Å, 1 W at 2.09 Å
O ×1 at 0.8448 0.0020 0.2169; neighbours 1 W at 1.79 Å, 1 Li at 1.98 Å
O ×1 at 0.6816 0.8224 0.5542; neighbours 1 Te at 1.99 Å, 1 Nb at 2.03 Å, 2 Li at 2.06–2.40 Å
Volume 221.4 Å³ per formula unit, formation energy -923 kcal/mol